Crystal structures (calculated, ±0.05 eV per atom)

FeH12C4PCl4
Space group P6_3mc (No. 186), 44 atoms in the conventional cell
Cell: a = 7.472 Å, c = 12.146 Å
Fe ×2 at 0.0000 0.0000 0.0401; neighbours 4 Cl at 2.20 Å
P ×2 at 0.6667 0.3333 0.2949; neighbours 4 C at 1.78 Å
H ×6 at 0.7463 0.2537 0.4707; neighbours 1 C at 1.09 Å
H ×6 at 0.5371 0.0742 0.1565; neighbours 1 C at 1.09 Å
H ×12 at 0.3782 0.9956 0.2769; neighbours 1 C at 1.09 Å
C ×2 at 0.6667 0.3333 0.4418; neighbours 3 H at 1.09 Å, 1 P at 1.78 Å
C ×6 at 0.5366 0.0731 0.2463; neighbours 3 H at 1.09 Å, 1 P at 1.78 Å
Cl ×2 at 0.0000 0.0000 0.2214; neighbours 1 Fe at 2.20 Å
Cl ×6 at 0.3225 0.1612 0.9827; neighbours 1 Fe at 2.20 Å
Volume 293.6 Å³ per formula unit, formation energy -10.77 eV per formula unit

---

Li2Fe2C4Cl2O13
Space group Cc (No. 9), 92 atoms in the conventional cell
Cell: a = 13.632 Å, b = 9.984 Å, c = 12.868 Å, β = 121.74 °
Li ×4 at 0.7972 0.9763 0.6400; neighbours 3 O at 1.93–2.16 Å, 1 Cl at 2.37 Å
Li ×4 at 0.6549 0.7701 0.3585; neighbours 3 O at 1.92–2.15 Å, 1 Cl at 2.37 Å
Fe ×4 at 0.6866 0.7248 0.5921; neighbours 5 O at 1.85–2.18 Å, 1 Cl at 2.28 Å
Fe ×4 at 0.5950 0.0229 0.4083; neighbours 5 O at 1.85–2.18 Å, 1 Cl at 2.28 Å
C ×4 at 0.8656 0.5645 0.7768; neighbours 2 O at 1.25 Å, 1 C at 1.54 Å
C ×4 at 0.5892 0.1857 0.2242; neighbours 2 O at 1.25 Å, 1 C at 1.54 Å
C ×4 at 0.9194 0.6375 0.7132; neighbours 2 O at 1.25 Å, 1 C at 1.54 Å
C ×4 at 0.7061 0.1125 0.2864; neighbours 2 O at 1.25 Å, 1 C at 1.54 Å
Cl ×4 at 0.6019 0.5813 0.4298; neighbours 1 Fe at 2.28 Å, 1 Li at 2.37 Å
Cl ×4 at 0.6739 0.1657 0.5710; neighbours 1 Fe at 2.28 Å, 1 Li at 2.37 Å
O ×4 at 0.6730 0.8735 0.4996; neighbours 2 Fe at 1.85 Å, 2 Li at 1.99 Å
O ×4 at 0.7601 0.5815 0.7311; neighbours 1 C at 1.25 Å, 1 Fe at 2.09 Å
O ×4 at 0.5294 0.1672 0.2700; neighbours 1 C at 1.25 Å, 1 Fe at 2.09 Å
O ×4 at 0.8547 0.7134 0.6272; neighbours 1 C at 1.25 Å, 1 Fe at 2.09 Å
O ×4 at 0.7270 0.0352 0.3716; neighbours 1 C at 1.25 Å, 1 Fe at 2.09 Å
O ×4 at 0.0247 0.6169 0.7556; neighbours 1 C at 1.26 Å, 1 Li at 1.92 Å, 1 Fe at 2.18 Å
O ×4 at 0.7690 0.1347 0.2439; neighbours 1 C at 1.26 Å, 1 Li at 1.93 Å, 1 Fe at 2.18 Å
O ×4 at 0.9331 0.4974 0.8702; neighbours 1 C at 1.26 Å, 1 Fe at 2.00 Å
O ×4 at 0.5637 0.2546 0.1316; neighbours 1 C at 1.26 Å, 1 Fe at 2.00 Å
O ×4 at 0.9481 0.9983 0.6268; neighbours 1 O at 1.20 Å, 1 Li at 2.16 Å
O ×4 at 0.8160 0.7462 0.3677; neighbours 1 O at 1.20 Å, 1 Li at 2.15 Å
O ×4 at 0.0236 0.9317 0.6310; neighbours 1 O at 1.20 Å
O ×4 at 0.8918 0.8139 0.3738; neighbours 1 O at 1.20 Å
Volume 372.4 Å³ per formula unit, formation energy -27.70 eV per formula unit

---

Fe2C8P3N3Cl4O8
Space group P2_1 (No. 4), 112 atoms in the conventional cell
Cell: a = 7.940 Å, b = 16.405 Å, c = 15.223 Å, β = 97.48 °
Fe ×2 at 0.8917 0.4997 0.0997; neighbours 4 C at 1.79–1.85 Å, 1 P at 2.23 Å, 1 Fe at 2.75 Å
Fe ×2 at 0.3550 0.4909 0.7459; neighbours 4 C at 1.79–1.84 Å, 1 P at 2.22 Å, 1 Fe at 2.75 Å
Fe ×2 at 0.6894 0.4135 0.1999; neighbours 4 C at 1.80–1.84 Å, 1 P at 2.22 Å, 1 Fe at 2.75 Å
Fe ×2 at 0.6041 0.9008 0.4018; neighbours 4 C at 1.79–1.85 Å, 1 P at 2.23 Å, 1 Fe at 2.75 Å
P ×2 at 0.9447 0.7315 0.9163; neighbours 2 N at 1.56–1.59 Å, 2 Cl at 2.00 Å
P ×2 at 0.6530 0.6421 0.5535; neighbours 2 N at 1.56–1.59 Å, 2 Cl at 2.00 Å
P ×2 at 0.5813 0.0351 0.3833; neighbours 2 N at 1.63 Å, 2 Fe at 2.22 Å
P ×2 at 0.6858 0.1609 0.5037; neighbours 2 N at 1.56–1.58 Å, 2 Cl at 2.01 Å
P ×2 at 0.7855 0.2543 0.9555; neighbours 2 N at 1.57–1.58 Å, 2 Cl at 2.01 Å
P ×2 at 0.1615 0.8661 0.9030; neighbours 2 N at 1.63 Å, 2 Fe at 2.22 Å
C ×2 at 0.5810 0.4806 0.7822; neighbours 1 O at 1.14 Å, 1 Fe at 1.82 Å
C ×2 at 0.3543 0.3001 0.6459; neighbours 1 O at 1.14 Å, 1 Fe at 1.85 Å
C ×2 at 0.0194 0.5019 0.0108; neighbours 1 O at 1.14 Å, 1 Fe at 1.79 Å
C ×2 at 0.1721 0.4135 0.5567; neighbours 1 O at 1.14 Å, 1 Fe at 1.82 Å
C ×2 at 0.7060 0.5188 0.0203; neighbours 1 O at 1.14 Å, 1 Fe at 1.81 Å
C ×2 at 0.5619 0.8950 0.5140; neighbours 1 O at 1.14 Å, 1 Fe at 1.79 Å
C ×2 at 0.0827 0.4822 0.1774; neighbours 1 O at 1.14 Å, 1 Fe at 1.82 Å
C ×2 at 0.8735 0.3999 0.2828; neighbours 1 O at 1.14 Å, 1 Fe at 1.82 Å
C ×2 at 0.1314 0.1021 0.8531; neighbours 1 O at 1.14 Å, 1 Fe at 1.85 Å
C ×2 at 0.6501 0.0826 0.1905; neighbours 1 O at 1.14 Å, 1 Fe at 1.79 Å
C ×2 at 0.3773 0.8884 0.3682; neighbours 1 O at 1.14 Å, 1 Fe at 1.82 Å
C ×2 at 0.6131 0.5015 0.2589; neighbours 1 O at 1.14 Å, 1 Fe at 1.84 Å
C ×2 at 0.5981 0.3232 0.2410; neighbours 1 O at 1.14 Å, 1 Fe at 1.80 Å
C ×2 at 0.4931 0.9227 0.8847; neighbours 1 O at 1.14 Å, 1 Fe at 1.82 Å
C ×2 at 0.1314 0.5068 0.7059; neighbours 1 O at 1.14 Å, 1 Fe at 1.82 Å
C ×2 at 0.6930 0.9053 0.1828; neighbours 1 O at 1.14 Å, 1 Fe at 1.84 Å
N ×2 at 0.2713 0.8300 0.9928; neighbours 2 P at 1.57–1.63 Å
N ×2 at 0.0616 0.6994 0.0017; neighbours 2 P at 1.58 Å
N ×2 at 0.7267 0.0881 0.4438; neighbours 2 P at 1.56–1.63 Å
N ×2 at 0.9959 0.8105 0.8686; neighbours 2 P at 1.56–1.63 Å
N ×2 at 0.5048 0.6869 0.4919; neighbours 2 P at 1.58 Å
N ×2 at 0.3920 0.0735 0.3820; neighbours 2 P at 1.56–1.63 Å
Cl ×2 at 0.2920 0.2417 0.0517; neighbours 1 P at 2.01 Å
Cl ×2 at 0.8333 0.2889 0.8342; neighbours 1 P at 2.01 Å
Cl ×2 at 0.5871 0.1801 0.9209; neighbours 1 P at 2.01 Å
Cl ×2 at 0.9095 0.6404 0.8289; neighbours 1 P at 2.00 Å
Cl ×2 at 0.1799 0.0991 0.5235; neighbours 1 P at 2.01 Å
Cl ×2 at 0.1854 0.7602 0.5271; neighbours 1 P at 2.01 Å
Cl ×2 at 0.7948 0.1424 0.6292; neighbours 1 P at 2.01 Å
Cl ×2 at 0.2057 0.2280 0.3789; neighbours 1 P at 2.00 Å
O ×2 at 0.5931 0.5345 0.9690; neighbours 1 C at 1.14 Å
O ×2 at 0.9018 1.0000 0.0466; neighbours 1 C at 1.14 Å
O ×2 at 0.6557 0.1411 0.1504; neighbours 1 C at 1.14 Å
O ×2 at 0.0338 0.4192 0.5268; neighbours 1 C at 1.14 Å
O ×2 at 0.0158 0.8894 0.6630; neighbours 1 C at 1.14 Å
O ×2 at 0.7648 0.3773 0.6481; neighbours 1 C at 1.14 Å
O ×2 at 0.5335 0.8951 0.5857; neighbours 1 C at 1.14 Å
O ×2 at 0.2069 0.4750 0.2233; neighbours 1 C at 1.14 Å
O ×2 at 0.5639 0.5568 0.2927; neighbours 1 C at 1.14 Å
O ×2 at 0.7215 0.4756 0.8082; neighbours 1 C at 1.14 Å
O ×2 at 0.4582 0.7660 0.7321; neighbours 1 C at 1.14 Å
O ×2 at 0.8497 0.6641 0.1775; neighbours 1 C at 1.14 Å
O ×2 at 0.2784 0.3518 0.8603; neighbours 1 C at 1.14 Å
O ×2 at 0.9915 0.5197 0.6845; neighbours 1 C at 1.14 Å
O ×2 at 0.6722 0.7402 0.3210; neighbours 1 C at 1.14 Å
O ×2 at 0.3880 0.4284 0.0653; neighbours 1 C at 1.14 Å
Volume 491.5 Å³ per formula unit, formation energy -19.25 eV per formula unit

---

Fe2C4Cl2O9
Space group Fdd2 (No. 43), 136 atoms in the conventional cell
Cell: a = 14.394 Å, b = 22.372 Å, c = 9.034 Å
Fe ×16 at 0.4208 0.9459 0.4443; neighbours 5 O at 1.75–2.07 Å, 1 Cl at 2.15 Å
C ×16 at 0.8053 0.8894 0.1451; neighbours 2 O at 1.24 Å, 1 C at 1.53 Å
C ×16 at 0.2887 0.8602 0.4945; neighbours 2 O at 1.24–1.26 Å, 1 C at 1.53 Å
Cl ×16 at 0.3200 0.5104 0.8707; neighbours 1 Fe at 2.15 Å
O ×16 at 0.3358 0.8808 0.3886; neighbours 1 C at 1.26 Å, 1 Fe at 1.97 Å
O ×16 at 0.7587 0.8687 0.2510; neighbours 1 C at 1.26 Å, 1 Fe at 1.99 Å
O ×16 at 0.2308 0.8192 0.4891; neighbours 1 C at 1.24 Å, 1 Fe at 2.07 Å
O ×16 at 0.8626 0.9309 0.1497; neighbours 1 C at 1.24 Å, 1 Fe at 2.06 Å
O ×8 at 0.0000 0.5000 0.5060; neighbours 2 Fe at 1.75 Å
Volume 363.7 Å³ per formula unit, formation energy -17.85 eV per formula unit

---

GaH30Si3C10PN2Cl4
Space group P2_1 (No. 4), 102 atoms in the conventional cell
Cell: a = 8.409 Å, b = 12.482 Å, c = 10.864 Å, β = 99.18 °
Ga ×2 at 0.5782 0.0005 0.8499; neighbours 3 Cl at 2.16 Å, 1 P at 2.41 Å
Si ×2 at 0.9333 0.9084 0.1402; neighbours 1 N at 1.81 Å, 3 C at 1.85 Å
Si ×2 at 0.8599 0.1701 0.3027; neighbours 1 N at 1.77 Å, 3 C at 1.87 Å
Si ×2 at 0.7190 0.9695 0.4193; neighbours 1 N at 1.78 Å, 3 C at 1.86 Å
P ×2 at 0.5925 0.9942 0.0736; neighbours 1 N at 1.64 Å, 1 C at 1.79 Å, 1 Cl at 2.05 Å, 1 Ga at 2.41 Å
H ×2 at 0.7966 0.7346 0.1520; neighbours 1 C at 1.09 Å
H ×2 at 0.9622 0.7254 0.0713; neighbours 1 C at 1.09 Å
H ×2 at 0.7778 0.7776 0.9949; neighbours 1 C at 1.09 Å
H ×2 at 0.4634 0.0995 0.2141; neighbours 1 C at 1.09 Å
H ×2 at 0.3571 0.0982 0.0573; neighbours 1 C at 1.09 Å
H ×2 at 0.5319 0.1789 0.0968; neighbours 1 C at 1.09 Å
H ×2 at 0.9981 0.9625 0.5329; neighbours 1 C at 1.09 Å
H ×2 at 0.8557 0.9496 0.6355; neighbours 1 C at 1.09 Å
H ×2 at 0.8995 0.0764 0.5805; neighbours 1 C at 1.09 Å
H ×2 at 0.5188 0.1035 0.4736; neighbours 1 C at 1.09 Å
H ×2 at 0.4952 0.9766 0.5399; neighbours 1 C at 1.09 Å
H ×2 at 0.4233 0.9977 0.3812; neighbours 1 C at 1.09 Å
H ×2 at 0.6259 0.2584 0.3710; neighbours 1 C at 1.09 Å
H ×2 at 0.8039 0.3320 0.4145; neighbours 1 C at 1.09 Å
H ×2 at 0.7644 0.2198 0.5037; neighbours 1 C at 1.09 Å
H ×2 at 0.1140 0.1246 0.4503; neighbours 1 C at 1.09 Å
H ×2 at 0.1193 0.2514 0.3792; neighbours 1 C at 1.09 Å
H ×2 at 0.1495 0.1359 0.2943; neighbours 1 C at 1.09 Å
H ×2 at 0.8383 0.1835 0.0691; neighbours 1 C at 1.09 Å
H ×2 at 0.9403 0.2920 0.1496; neighbours 1 C at 1.09 Å
H ×2 at 0.7296 0.2870 0.1302; neighbours 1 C at 1.09 Å
H ×2 at 0.1182 0.9677 0.3313; neighbours 1 C at 1.09 Å
H ×2 at 0.1844 0.8520 0.2612; neighbours 1 C at 1.09 Å
H ×2 at 0.0324 0.8418 0.3543; neighbours 1 C at 1.09 Å
H ×2 at 0.6047 0.8044 0.3083; neighbours 1 C at 1.09 Å
H ×2 at 0.6555 0.7884 0.4701; neighbours 1 C at 1.09 Å
H ×2 at 0.8069 0.7819 0.3762; neighbours 1 C at 1.09 Å
H ×2 at 0.9484 0.9959 0.9354; neighbours 1 C at 1.09 Å
H ×2 at 0.1332 0.9387 0.0019; neighbours 1 C at 1.09 Å
H ×2 at 0.0705 0.0614 0.0595; neighbours 1 C at 1.09 Å
C ×2 at 0.8584 0.7746 0.0838; neighbours 3 H at 1.09 Å, 1 Si at 1.86 Å
C ×2 at 0.4747 0.1038 0.1159; neighbours 3 H at 1.09 Å, 1 P at 1.79 Å
C ×2 at 0.8834 0.9924 0.5539; neighbours 3 H at 1.09 Å, 1 Si at 1.87 Å
C ×2 at 0.5214 0.0175 0.4564; neighbours 3 H at 1.09 Å, 1 Si at 1.87 Å
C ×2 at 0.7537 0.2510 0.4090; neighbours 3 H at 1.09 Å, 1 Si at 1.87 Å
C ×2 at 0.0807 0.1683 0.3631; neighbours 3 H at 1.09 Å, 1 Si at 1.87 Å
C ×2 at 0.8379 0.2378 0.1477; neighbours 3 H at 1.09 Å, 1 Si at 1.87 Å
C ×2 at 0.0787 0.8924 0.2865; neighbours 3 H at 1.09 Å, 1 Si at 1.85 Å
C ×2 at 0.6962 0.8231 0.3880; neighbours 3 H at 1.09 Å, 1 Si at 1.86 Å
C ×2 at 0.0290 0.9829 0.0233; neighbours 3 H at 1.09 Å, 1 Si at 1.86 Å
N ×2 at 0.7633 0.9875 0.1707; neighbours 1 N at 1.45 Å, 1 P at 1.64 Å, 1 Si at 1.81 Å
N ×2 at 0.7713 0.0409 0.2900; neighbours 1 N at 1.45 Å, 2 Si at 1.77 Å
Cl ×2 at 0.6565 0.8515 0.7771; neighbours 1 Ga at 2.16 Å
Cl ×2 at 0.7163 0.1369 0.8042; neighbours 1 Ga at 2.16 Å
Cl ×2 at 0.3222 0.0228 0.7924; neighbours 1 Ga at 2.16 Å
Cl ×2 at 0.4475 0.8659 0.0964; neighbours 1 P at 2.05 Å
Volume 562.9 Å³ per formula unit, formation energy -17.19 eV per formula unit

---

Ga3H36Si5C12P10N4Cl11
Space group P2_1/c (No. 14), 324 atoms in the conventional cell
Cell: a = 13.757 Å, b = 24.690 Å, c = 14.360 Å, β = 93.22 °
Ga: neighbours 4 Cl at 2.14–2.34 Å
Si: neighbours 1 to 4 N at 1.73–1.79 Å, 0 to 2 P at 2.43 Å, 0 to 3 C at 1.85 Å
P: neighbours 0 to 2 N at 1.66 Å, 2 to 3 P at 2.15–2.25 Å, 0 to 1 Si at 2.43 Å
H: neighbours 1 C at 1.09 Å
C: neighbours 3 H at 1.09 Å, 1 Si at 1.85 Å
N: neighbours 1 P at 1.66 Å, 2 Si at 1.73–1.79 Å
Cl: neighbours 1 to 2 Ga at 2.14–2.34 Å
Volume 1217.5 Å³ per formula unit, formation energy -36.22 eV per formula unit